Relaxed crystal structures (computed, ±1.2 kcal/mol per atom)

Tb2CuGe6
Space group Cm (No. 8), 18 atoms in the conventional cell
Cell: a = 21.128 Å, b = 3.971 Å, c = 4.123 Å, β = 90.43 °
Tb ×2 at 0.5041 0.5000 0.9876; neighbours 10 Ge at 2.96–3.15 Å, 6 Tb at 3.97–4.12 Å
Tb ×2 at 0.6687 0.0000 0.9935; neighbours 4 Cu at 3.02–3.19 Å, 10 Ge at 3.05–3.38 Å, 6 Tb at 3.97–4.12 Å
Cu ×2 at 0.7253 0.5000 0.4639; neighbours 5 Ge at 2.31–2.47 Å, 4 Tb at 3.02–3.19 Å
Ge ×2 at 0.7849 0.5000 0.9821; neighbours 2 Cu at 2.36–2.47 Å, 3 Ge at 2.46–2.66 Å, 2 Tb at 3.16 Å
Ge ×2 at 0.9008 0.5000 0.0522; neighbours 3 Ge at 2.46–2.66 Å, 2 Tb at 2.96 Å
Ge ×2 at 0.5434 0.0000 0.4880; neighbours 2 Ge at 2.51 Å, 6 Tb at 2.98–3.36 Å
Ge ×2 at 0.6161 0.5000 0.4973; neighbours 1 Cu at 2.31 Å, 2 Ge at 2.51 Å, 6 Tb at 3.05–3.15 Å
Ge ×2 at 0.9017 0.0000 0.4808; neighbours 3 Ge at 2.46–2.66 Å, 2 Tb at 2.98–3.00 Å
Ge ×2 at 0.7862 0.0000 0.5545; neighbours 2 Cu at 2.39 Å, 3 Ge at 2.46–2.66 Å, 2 Tb at 3.08–3.38 Å
Volume 173.0 Å³ per formula unit, formation energy −100 kcal/mol

---

Tb3Cu4Ge4
Space group Immm (No. 71), 22 atoms in the conventional cell
Cell: a = 4.185 Å, b = 6.610 Å, c = 13.854 Å
Tb ×4 at 0.5000 0.0000 0.3692; neighbours 8 Ge at 2.98–3.51 Å, 6 Cu at 2.98–3.05 Å, 5 Tb at 3.62–4.18 Å
Tb ×2 at 0.0000 0.0000 0.0000; neighbours 6 Ge at 2.93–3.00 Å, 8 Cu at 3.37 Å, 6 Tb at 3.77–4.18 Å
Cu ×8 at 0.5000 0.1892 0.1685; neighbours 4 Ge at 2.47–2.60 Å, 3 Cu at 2.50–3.18 Å, 5 Tb at 2.98–3.37 Å
Ge ×4 at 0.5000 0.5000 0.2836; neighbours 6 Cu at 2.53–2.60 Å, 5 Tb at 2.98–3.51 Å
Ge ×4 at 0.0000 0.8097 0.5000; neighbours 2 Cu at 2.47 Å, 1 Ge at 2.52 Å, 6 Tb at 2.93–3.04 Å
Volume 191.6 Å³ per formula unit, formation energy −183 kcal/mol

---

Cu2GeTe3
Space group P1 (No. 1), 24 atoms in the conventional cell
Cell: a = 7.274 Å, b = 8.432 Å, c = 11.113 Å, α = 112.24 °, β = 90.25 °, γ = 90.07 °
Cu ×1 at 0.5102 0.7525 0.0078; neighbours 4 Te at 2.52–2.57 Å
Cu ×1 at 0.1713 0.4153 0.3315; neighbours 4 Te at 2.53–2.56 Å
Cu ×1 at 0.8211 0.0817 0.6631; neighbours 4 Te at 2.53–2.60 Å
Cu ×1 at 0.3410 0.3300 0.6613; neighbours 4 Te at 2.54–2.61 Å
Cu ×1 at 0.9942 0.9992 0.0060; neighbours 4 Te at 2.55–2.60 Å
Cu ×1 at 0.6648 0.6740 0.3355; neighbours 4 Te at 2.55–2.59 Å
Cu ×1 at 0.4961 0.2515 0.0054; neighbours 4 Te at 2.53–2.55 Å
Cu ×1 at 0.1673 0.9179 0.3288; neighbours 4 Te at 2.53 Å
Ge ×1 at 0.8350 0.5791 0.6627; neighbours 4 Te at 2.63–2.66 Å
Ge ×1 at 0.6585 0.1542 0.3334; neighbours 4 Te at 2.57–2.69 Å
Ge ×1 at 0.3428 0.8340 0.6536; neighbours 4 Te at 2.56–2.70 Å
Ge ×1 at 0.9981 0.5105 0.0130; neighbours 4 Te at 2.58–2.70 Å
Te ×1 at 0.3255 0.2072 0.4145; neighbours 3 Cu at 2.53 Å, 1 Ge at 2.57 Å
Te ×1 at 1.0000 0.8831 0.7532; neighbours 2 Cu at 2.60 Å, 2 Ge at 2.66–2.70 Å
Te ×1 at 0.6598 0.5388 0.0852; neighbours 3 Cu at 2.52–2.58 Å, 1 Ge at 2.58 Å
Te ×1 at 0.6618 0.0445 0.0831; neighbours 3 Cu at 2.53–2.55 Å, 1 Ge at 2.58 Å
Te ×1 at 0.3281 0.7047 0.4047; neighbours 3 Cu at 2.53–2.55 Å, 1 Ge at 2.56 Å
Te ×1 at 0.0056 0.3665 0.7507; neighbours 2 Cu at 2.59–2.61 Å, 2 Ge at 2.65–2.70 Å
Te ×1 at 0.1659 0.2882 0.0828; neighbours 3 Cu at 2.54–2.58 Å, 1 Ge at 2.59 Å
Te ×1 at 0.8427 0.9569 0.4178; neighbours 3 Cu at 2.53–2.56 Å, 1 Ge at 2.57 Å
Te ×1 at 0.4980 0.6270 0.7585; neighbours 2 Cu at 2.57–2.58 Å, 2 Ge at 2.65–2.69 Å
Te ×1 at 0.1770 0.7955 0.0821; neighbours 3 Cu at 2.54–2.55 Å, 1 Ge at 2.58 Å
Te ×1 at 0.8369 0.4561 0.4073; neighbours 2 Cu at 2.56–2.59 Å, 2 Ge at 2.63–2.69 Å
Te ×1 at 0.4982 0.1314 0.7579; neighbours 3 Cu at 2.55–2.57 Å, 1 Ge at 2.59 Å
Volume 157.7 Å³ per formula unit, formation energy −20 kcal/mol

---

Cu2ZnGeTe4
Space group I-4 (No. 82), 16 atoms in the conventional cell
Cell: a = 5.993 Å, c = 11.912 Å
Zn ×2 at 0.0000 0.0000 0.5000; neighbours 4 Te at 2.62 Å
Cu ×2 at 0.0000 0.5000 0.2500; neighbours 4 Te at 2.58 Å
Cu ×2 at 0.5000 0.5000 0.5000; neighbours 4 Te at 2.55 Å
Ge ×2 at 0.0000 0.5000 0.7500; neighbours 4 Te at 2.60 Å
Te ×8 at 0.7468 0.2567 0.3754; neighbours 2 Cu at 2.55–2.58 Å, 1 Ge at 2.60 Å, 1 Zn at 2.62 Å
Volume 213.9 Å³ per formula unit, formation energy −50 kcal/mol
Same arrangement of atoms: Ag2AlInSe4, Cu2AlGaS4, Cu2InGaTe4, Cu2MnGaSe4

---

TiCuGe
Space group Pnma (No. 62), 12 atoms in the conventional cell
Cell: a = 6.258 Å, b = 3.812 Å, c = 7.249 Å
Ti ×4 at 0.0212 0.2500 0.6860; neighbours 5 Ge at 2.65–2.74 Å, 6 Cu at 2.84–2.94 Å, 6 Ti at 3.26–3.81 Å
Cu ×4 at 0.1525 0.2500 0.0661; neighbours 4 Ge at 2.38–2.47 Å, 6 Ti at 2.84–2.94 Å, 2 Cu at 2.86 Å
Ge ×4 at 0.7621 0.2500 0.1172; neighbours 4 Cu at 2.38–2.47 Å, 5 Ti at 2.65–2.74 Å
Volume 43.2 Å³ per formula unit, formation energy −33 kcal/mol

---

TiCuGe
Space group Cmcm (No. 63), 12 atoms in the conventional cell
Cell: a = 3.733 Å, b = 9.143 Å, c = 5.100 Å
Ti ×4 at 0.5000 0.2989 0.2500; neighbours 5 Ge at 2.58–2.80 Å, 6 Cu at 2.91–3.02 Å, 6 Ti at 3.28–3.73 Å
Cu ×4 at 0.5000 0.0000 0.0000; neighbours 4 Ge at 2.46 Å, 2 Cu at 2.55 Å, 6 Ti at 2.91–3.02 Å
Ge ×4 at 0.0000 0.1048 0.2500; neighbours 4 Cu at 2.46 Å, 5 Ti at 2.58–2.80 Å
Volume 43.5 Å³ per formula unit, formation energy −26 kcal/mol

---

TmCuGe
Space group P6_3/mmc (No. 194), 6 atoms in the conventional cell
Cell: a = 4.177 Å, c = 7.223 Å
Tm ×2 at 0.0000 0.0000 0.0000; neighbours 6 Ge at 3.01 Å, 6 Cu at 3.01 Å, 8 Tm at 3.61–4.18 Å
Cu ×2 at 0.6667 0.3333 0.7500; neighbours 3 Ge at 2.41 Å, 6 Tm at 3.01 Å
Ge ×2 at 0.6667 0.3333 0.2500; neighbours 3 Cu at 2.41 Å, 6 Tm at 3.01 Å
Volume 54.6 Å³ per formula unit, formation energy −53 kcal/mol
Same arrangement of atoms: GdCuSi, SmPdSb, EuAuSb, CePdAs

---

TmCuGe
Space group P-6m2 (No. 187), 3 atoms in the conventional cell
Cell: a = 4.166 Å, c = 3.618 Å
Tm ×1 at 0.6667 0.3333 0.5000; neighbours 6 Ge at 3.01 Å, 6 Cu at 3.01 Å, 8 Tm at 3.62–4.17 Å
Cu ×1 at 0.0000 0.0000 0.0000; neighbours 3 Ge at 2.41 Å, 6 Tm at 3.01 Å
Ge ×1 at 0.3333 0.6667 0.0000; neighbours 3 Cu at 2.41 Å, 6 Tm at 3.01 Å
Volume 54.4 Å³ per formula unit, formation energy −49 kcal/mol
Same arrangement of atoms: HoCuGe, ErCuSi, NdFeGe, YCuGe